## Crystal structures (computed, ±0.7 kcal/mol per atom)

### Ba2SrWO6
Space group C2/m (No. 12), 20 atoms in the conventional cell
Cell: a = 10.380 Å, b = 5.998 Å, c = 6.108 Å, β = 125.00 °
Ba ×4 at 0.7523 0.0000 0.2589; neighbours 12 O at 2.67–3.46 Å
Sr ×2 at 0.0000 0.0000 0.0000; neighbours 6 O at 2.41 Å
W ×2 at 0.0000 0.5000 0.5000; neighbours 6 O at 1.92 Å
O ×8 at 0.5405 0.7740 0.3228; neighbours 1 W at 1.93 Å, 1 Sr at 2.41 Å, 4 Ba at 2.75–3.36 Å
O ×4 at 0.2808 0.0000 0.2084; neighbours 1 W at 1.92 Å, 1 Sr at 2.42 Å, 4 Ba at 2.67–3.46 Å
Volume 155.7 Å³ per formula unit, formation energy -696 kcal/mol

### Ba2SrWO6
Space group Pn-3 (No. 201), 40 atoms in the conventional cell, origin choice 2
Cell: a = 8.553 Å
Ba ×2 at 0.2500 0.2500 0.2500; neighbours 12 O at 3.03 Å
Ba ×6 at 0.7500 0.7500 0.2500; neighbours 12 O at 2.73–3.33 Å
Sr ×4 at 0.5000 0.5000 0.5000; neighbours 6 O at 2.40 Å
W ×4 at 0.0000 0.0000 0.0000; neighbours 6 O at 1.92 Å
O ×24 at 0.9766 0.0264 0.2219; neighbours 1 W at 1.92 Å, 1 Sr at 2.40 Å, 4 Ba at 2.73–3.33 Å
Volume 156.4 Å³ per formula unit, formation energy -693 kcal/mol
Same arrangement of atoms: Ba2EuNbO6, Ba2TbCeO6, Ba2CeNbO6, Ba2CeHfO6

## Crystal structures (±3 kJ/mol per atom)

BaSrYWO6
Space group P-1 (No. 2), 20 atoms in the conventional cell
Cell: a = 5.845 Å, b = 5.847 Å, c = 8.354 Å, α = 89.94 °, β = 89.61 °, γ = 89.84 °
Ba ×2; neighbours 12 O at 2.74–3.44 Å
Sr ×2; neighbours 12 O at 2.58–3.27 Å
Y ×1; neighbours 6 O at 2.18–2.27 Å
Y ×1; neighbours 6 O at 2.21–2.25 Å
W ×1; neighbours 6 O at 1.93–2.00 Å
W ×1; neighbours 6 O at 1.92–2.01 Å
O ×2; neighbours 1 W at 1.98 Å, 1 Y at 2.18 Å, 2 Ba at 2.74–2.81 Å, 2 Sr at 3.03–3.20 Å
O ×2; neighbours 1 W at 2.01 Å, 1 Y at 2.21 Å, 2 Sr at 2.58–2.89 Å, 2 Ba at 2.92–3.44 Å
O ×2; neighbours 1 W at 1.93 Å, 1 Y at 2.27 Å, 2 Sr at 2.63–2.95 Å, 2 Ba at 2.89–3.36 Å
O ×2; neighbours 1 W at 1.92 Å, 1 Y at 2.25 Å, 2 Ba at 2.75–2.82 Å, 2 Sr at 3.05–3.18 Å
O ×2; neighbours 1 W at 2.01 Å, 1 Y at 2.22 Å, 2 Sr at 2.58–3.27 Å, 2 Ba at 2.88–3.01 Å
O ×2; neighbours 1 W at 2.00 Å, 1 Y at 2.22 Å, 2 Sr at 2.60–3.26 Å, 2 Ba at 2.78–3.10 Å
Volume 142.7 Å³ per formula unit, formation energy -3026 kJ/mol

BaSrYWO6
Space group P2 (No. 3), 40 atoms in the conventional cell
Cell: a = 8.235 Å, b = 8.404 Å, c = 8.237 Å, β = 90.05 °
Ba ×1; neighbours 12 O at 2.74–3.40 Å
Ba ×1; neighbours 12 O at 2.71–3.27 Å
Ba ×1; neighbours 12 O at 2.70–3.25 Å
Ba ×1; neighbours 12 O at 2.66–3.14 Å
Sr ×1; neighbours 10 O at 2.72–3.20 Å
Sr ×1; neighbours 10 O at 2.63–3.03 Å
Sr ×1; neighbours 12 O at 2.54–3.18 Å
Sr ×1; neighbours 12 O at 2.69–3.26 Å
Y ×2; neighbours 6 O at 2.18–2.26 Å
Y ×2; neighbours 6 O at 2.19–2.27 Å
W ×2; neighbours 6 O at 1.92–2.01 Å
W ×2; neighbours 6 O at 1.93–2.01 Å
O ×2; neighbours 1 W at 2.00 Å, 1 Y at 2.21 Å, 3 Ba at 2.68–3.25 Å, 1 Sr at 2.82 Å
O ×2; neighbours 1 W at 1.93 Å, 1 Y at 2.27 Å, 3 Ba at 2.74–3.09 Å, 1 Sr at 3.20 Å
O ×2; neighbours 1 W at 2.01 Å, 1 Y at 2.21 Å, 2 Sr at 2.71–2.90 Å, 2 Ba at 2.94–3.11 Å
O ×2; neighbours 1 W at 2.01 Å, 1 Y at 2.21 Å, 2 Sr at 2.69–2.92 Å, 2 Ba at 2.93–3.14 Å
O ×2; neighbours 1 W at 1.93 Å, 1 Y at 2.25 Å, 2 Ba at 2.70–2.77 Å, 2 Sr at 3.06–3.22 Å
O ×2; neighbours 1 W at 1.99 Å, 1 Y at 2.19 Å, 2 Sr at 2.58–2.85 Å, 2 Ba at 3.08–3.40 Å
O ×2; neighbours 1 W at 1.98 Å, 1 Y at 2.18 Å, 2 Sr at 2.54–2.79 Å, 1 Ba at 3.09 Å
O ×2; neighbours 1 W at 1.92 Å, 1 Y at 2.23 Å, 3 Sr at 2.67–3.26 Å, 1 Ba at 2.71 Å
O ×2; neighbours 1 W at 2.00 Å, 1 Y at 2.22 Å, 2 Sr at 2.72–3.10 Å, 2 Ba at 2.89–2.95 Å
O ×2; neighbours 1 W at 1.99 Å, 1 Y at 2.23 Å, 2 Sr at 2.72–3.11 Å, 2 Ba at 2.89–2.95 Å
O ×2; neighbours 1 W at 1.93 Å, 1 Y at 2.26 Å, 1 Sr at 2.63 Å, 2 Ba at 2.81–3.09 Å
O ×2; neighbours 1 W at 1.99 Å, 1 Y at 2.19 Å, 2 Ba at 2.66–3.27 Å, 2 Sr at 2.78–3.03 Å
Volume 142.5 Å³ per formula unit, formation energy -3026 kJ/mol

BaSrY4O8
Space group Pmc2_1 (No. 26), 28 atoms in the conventional cell
Cell: a = 3.417 Å, b = 12.000 Å, c = 10.194 Å
Ba ×2; neighbours 8 O at 2.69–2.88 Å
Sr ×2; neighbours 8 O at 2.60–2.93 Å
Y ×2; neighbours 6 O at 2.21–2.34 Å
Y ×2; neighbours 6 O at 2.25–2.35 Å
Y ×2; neighbours 6 O at 2.25–2.32 Å
Y ×2; neighbours 6 O at 2.21–2.34 Å
O ×2; neighbours 3 Y at 2.29–2.31 Å, 2 Sr at 2.75 Å
O ×2; neighbours 3 Y at 2.26–2.28 Å, 2 Ba at 2.86 Å
O ×2; neighbours 3 Y at 2.25–2.32 Å, 2 Ba at 2.82–2.88 Å
O ×2; neighbours 3 Y at 2.21 Å, 2 Sr at 2.78–2.93 Å
O ×2; neighbours 3 Y at 2.31–2.35 Å, 2 Sr at 2.60 Å
O ×2; neighbours 3 Y at 2.29–2.34 Å, 2 Ba at 2.69 Å
O ×2; neighbours 3 Y at 2.25–2.34 Å, 2 Sr at 2.61 Å
O ×2; neighbours 3 Y at 2.24–2.31 Å, 2 Ba at 2.70 Å
Volume 209.0 Å³ per formula unit, formation energy -5023 kJ/mol

BaSrZr2O6
Space group P4/mmm (No. 123), 10 atoms in the conventional cell
Cell: a = 4.155 Å, c = 8.311 Å
Ba ×1; neighbours 12 O at 2.94–2.97 Å
Sr ×1; neighbours 12 O at 2.90–2.94 Å
Zr ×2; neighbours 6 O at 2.05–2.10 Å
O ×4; neighbours 2 Zr at 2.08 Å, 2 Sr at 2.90 Å, 2 Ba at 2.97 Å
O ×1; neighbours 2 Zr at 2.05 Å, 4 Sr at 2.94 Å
O ×1; neighbours 2 Zr at 2.10 Å, 4 Ba at 2.94 Å
Volume 143.5 Å³ per formula unit, formation energy -3521 kJ/mol

BaSrZr2O6
Space group Cmmm (No. 65), 20 atoms in the conventional cell
Cell: a = 8.236 Å, b = 8.289 Å, c = 4.176 Å
Ba ×2; neighbours 12 O at 2.76–3.16 Å
Sr ×2; neighbours 12 O at 2.72–3.14 Å
Zr ×4; neighbours 6 O at 2.08–2.10 Å
O ×4; neighbours 2 Zr at 2.09 Å, 2 Ba at 2.92 Å, 2 Sr at 2.92 Å
O ×4; neighbours 2 Zr at 2.10 Å, 2 Sr at 2.72 Å, 2 Ba at 3.16 Å
O ×4; neighbours 2 Zr at 2.08 Å, 2 Ba at 2.76 Å, 2 Sr at 3.14 Å
Volume 142.5 Å³ per formula unit, formation energy -3525 kJ/mol

BaSrZr4O12
Space group Amm2 (No. 38), 36 atoms in the conventional cell
Cell: a = 8.419 Å, b = 8.603 Å, c = 7.918 Å
Ba ×2; neighbours 12 O at 2.72–3.53 Å
Sr ×2; neighbours 12 O at 2.51–3.34 Å
Zr ×8; neighbours 6 O at 2.00–2.36 Å
O ×8; neighbours 2 Zr at 2.02–2.05 Å, 1 Ba at 2.72 Å, 1 Sr at 3.31 Å
O ×4; neighbours 2 Zr at 2.36 Å, 1 Sr at 2.64 Å, 1 Ba at 2.83 Å
O ×4; neighbours 2 Zr at 2.00 Å, 1 Sr at 2.58 Å, 1 Ba at 3.53 Å
O ×4; neighbours 2 Zr at 2.25 Å, 2 Ba at 2.91–2.96 Å
O ×4; neighbours 2 Zr at 2.02 Å, 2 Sr at 2.51–3.34 Å
Volume 286.8 Å³ per formula unit, formation energy -5039 kJ/mol

BaTa2O6
Space group P1 (No. 1), 108 atoms in the conventional cell
Cell: a = 3.938 Å, b = 21.099 Å, c = 21.101 Å, α = 60.01 °, β = 89.98 °, γ = 89.92 °
Ba: neighbours 6 to 14 O at 2.68–3.62 Å
Ta: neighbours 6 O at 1.85–2.11 Å
O: neighbours 2 Ta at 1.85–2.11 Å, 1 to 3 Ba at 2.68–3.62 Å
Volume 126.5 Å³ per formula unit, formation energy -2842 kJ/mol

BaTaO3
Space group Pm-3m (No. 221), 5 atoms in the conventional cell
Cell: a = 4.078 Å
Ba ×1; neighbours 12 O at 2.88 Å
Ta ×1; neighbours 6 O at 2.04 Å
O ×3; neighbours 2 Ta at 2.04 Å, 4 Ba at 2.88 Å
Volume 67.8 Å³ per formula unit, formation energy -1533 kJ/mol